# Relaxed crystal structure (calculated, ±0.03 eV/atom)

### LiFe4P3O12
Space group Pm (No. 6), 80 atoms in the conventional cell
Cell: a = 9.146 Å, b = 6.364 Å, c = 14.604 Å, β = 90.62 °
Li: neighbours 4 to 5 O at 1.98–2.45 Å
Fe: neighbours 4 to 6 O at 1.93–2.58 Å
P: neighbours 4 O at 1.50–1.61 Å
O: neighbours 1 P at 1.50–1.61 Å, 1 to 3 Fe at 1.93–2.58 Å, 0 to 1 Li at 1.98–2.45 Å
Volume 212.5 Å³ per formula unit, formation energy -2.189 eV/atom